# Crystal structure (computed, ±0.03 eV per atom)

### Li7Ni5O12
Space group C2 (No. 5), 48 atoms in the conventional cell
Cell: a = 4.953 Å, b = 8.449 Å, c = 9.308 Å, β = 99.84 °
Li ×2 at 0.5000 0.7607 0.0000; neighbours 6 O at 1.95–2.18 Å
Li ×4 at 0.2650 0.9168 0.7628; neighbours 6 O at 1.93–2.27 Å
Li ×4 at 0.2427 0.0812 0.2378; neighbours 6 O at 1.90–2.27 Å
Li ×2 at 0.5000 0.2449 0.5000; neighbours 6 O at 2.00–2.15 Å
Li ×2 at 0.5000 0.4194 0.0000; neighbours 6 O at 1.99–2.13 Å
Ni ×2 at 0.5000 0.5747 0.5000; neighbours 6 O at 1.85–2.01 Å
Ni ×4 at 0.2482 0.7544 0.2445; neighbours 6 O at 1.84–2.18 Å
Ni ×2 at 0.5000 0.9131 0.5000; neighbours 6 O at 1.87–1.90 Å
Ni ×2 at 0.5000 0.0852 0.0000; neighbours 6 O at 1.88–1.91 Å
O ×4 at 0.8419 0.0977 0.1237; neighbours 2 Ni at 1.85–1.88 Å, 4 Li at 1.98–2.13 Å
O ×4 at 0.4084 0.7499 0.6236; neighbours 3 Ni at 1.90–1.98 Å, 3 Li at 2.12–2.15 Å
O ×4 at 0.3748 0.9265 0.1185; neighbours 4 Li at 1.90–1.99 Å, 2 Ni at 1.91–2.03 Å
O ×4 at 0.3504 0.0708 0.6083; neighbours 3 Ni at 1.85–2.18 Å, 3 Li at 2.00–2.27 Å
O ×4 at 0.4084 0.2431 0.1294; neighbours 2 Ni at 1.84–1.90 Å, 4 Li at 1.96–2.18 Å
O ×4 at 0.8447 0.9108 0.6199; neighbours 3 Ni at 1.87–2.01 Å, 3 Li at 2.02–2.27 Å
Volume 191.9 Å³ per formula unit, formation energy -37.40 eV per formula unit